Relaxed crystal structure (calculated, from a machine-learned potential, ±0.03 eV per atom)

### BaTm2O4
Space group C2/c (No. 15), 84 atoms in the conventional cell
Cell: a = 10.299 Å, b = 6.060 Å, c = 21.661 Å, β = 90.57 °
Ba ×8 at 0.6636 0.1177 0.6438; neighbours 10 O at 2.66–3.60 Å
Ba ×4 at 0.5000 0.6192 0.7500; neighbours 12 O at 2.61–3.45 Å
Tm ×8 at 0.6689 0.1207 0.8057; neighbours 6 O at 2.14–2.32 Å
Tm ×8 at 0.6653 0.1216 0.9475; neighbours 6 O at 2.19–2.33 Å
Tm ×8 at 0.5049 0.6240 0.9300; neighbours 6 O at 2.15–2.74 Å
O ×8 at 0.8505 0.0531 0.0027; neighbours 4 Tm at 2.25–2.34 Å
O ×8 at 0.3297 0.6849 0.8762; neighbours 3 Tm at 2.17–2.33 Å, 3 Ba at 2.66–3.46 Å
O ×8 at 0.7817 0.1033 0.2513; neighbours 2 Tm at 2.14 Å, 4 Ba at 2.62–3.35 Å
O ×8 at 0.6221 0.8549 0.8795; neighbours 3 Tm at 2.15–2.32 Å, 3 Ba at 2.69–3.38 Å
O ×8 at 0.5577 0.3337 0.8764; neighbours 3 Tm at 2.18–2.31 Å, 3 Ba at 2.66–3.38 Å
O ×4 at 0.5000 0.0504 0.7500; neighbours 2 Tm at 2.15 Å, 4 Ba at 2.61–3.45 Å
O ×4 at 0.5000 0.0000 0.5000; neighbours 4 Tm at 2.19–2.74 Å, 2 Ba at 3.60 Å
Volume 112.6 Å³ per formula unit, formation energy -25.57 eV per formula unit

---

Relaxed crystal structures (±0.04 eV per atom)

Ba4Tm6O13
Space group Iba2 (No. 45), 92 atoms in the conventional cell
Cell: a = 12.245 Å, b = 21.027 Å, c = 6.001 Å
Ba ×8 at 0.3548 0.8413 0.4953; neighbours 8 O at 2.71–3.14 Å
Ba ×8 at 0.3802 0.6669 0.5034; neighbours 9 O at 2.66–3.09 Å
Tm ×8 at 0.1292 0.5357 0.4293; neighbours 5 O at 2.07–2.34 Å
Tm ×8 at 0.3768 0.7591 0.0011; neighbours 6 O at 2.13–2.34 Å
Tm ×8 at 0.3959 0.5501 0.9874; neighbours 5 O at 2.10–2.30 Å
O ×4 at 0.5000 0.0000 0.1884; neighbours 4 Tm at 2.27–2.34 Å
O ×8 at 0.1494 0.6308 0.5089; neighbours 2 Tm at 2.07–2.34 Å, 3 Ba at 2.93–3.14 Å
O ×8 at 0.2254 0.5337 0.1132; neighbours 3 Tm at 2.18–2.25 Å, 1 Ba at 2.89 Å
O ×8 at 0.2499 0.7483 0.7521; neighbours 2 Tm at 2.17 Å, 4 Ba at 2.71–2.83 Å
O ×8 at 0.3854 0.6495 0.0151; neighbours 2 Tm at 2.10–2.31 Å, 4 Ba at 2.89–3.09 Å
O ×8 at 0.4315 0.5494 0.6295; neighbours 3 Tm at 2.19–2.30 Å, 1 Ba at 2.66 Å
O ×8 at 0.4953 0.7669 0.7414; neighbours 2 Tm at 2.13 Å, 4 Ba at 2.76–3.04 Å
Volume 386.3 Å³ per formula unit, formation energy -81.40 eV per formula unit

Ba5Zn4Tm8O21
Space group I4/m (No. 87), 76 atoms in the conventional cell
Cell: a = 13.609 Å, c = 5.647 Å
Ba ×8 at 0.8600 0.4641 0.0000; neighbours 10 O at 2.63–3.20 Å
Ba ×2 at 0.0000 0.0000 0.0000; neighbours 10 O at 2.82–2.87 Å
Tm ×8 at 0.6424 0.5882 0.0000; neighbours 7 O at 2.26–2.38 Å
Tm ×8 at 0.8324 0.7516 0.0000; neighbours 7 O at 2.24–2.42 Å
Zn ×8 at 0.2498 0.4592 0.5000; neighbours 5 O at 1.97–2.11 Å
O ×16 at 0.2423 0.3519 0.7484; neighbours 1 Zn at 2.03 Å, 3 Tm at 2.24–2.31 Å, 2 Ba at 3.14–3.20 Å
O ×16 at 0.0482 0.1772 0.7500; neighbours 1 Zn at 2.11 Å, 3 Tm at 2.26–2.38 Å, 2 Ba at 2.87 Å
O ×8 at 0.0391 0.3709 0.0000; neighbours 1 Zn at 1.97 Å, 1 Tm at 2.42 Å, 4 Ba at 2.63–2.83 Å
O ×2 at 0.0000 0.0000 0.5000; neighbours 4 Tm at 2.28 Å, 2 Ba at 2.82 Å
Volume 523.0 Å³ per formula unit, formation energy -123.96 eV per formula unit

Ba2U2O7
Space group Imma (No. 74), 44 atoms in the conventional cell
Cell: a = 8.146 Å, b = 11.276 Å, c = 8.170 Å
Ba ×4 at 0.0000 0.0000 0.5000; neighbours 8 O at 2.56–3.11 Å
Ba ×4 at 0.2500 0.2500 0.2500; neighbours 8 O at 2.71–3.00 Å
U ×4 at 0.7500 0.7500 0.2500; neighbours 6 O at 2.14–2.17 Å
U ×4 at 0.5000 0.0000 0.5000; neighbours 6 O at 2.05–2.21 Å
O ×4 at 0.5000 0.7500 0.1596; neighbours 2 U at 2.17 Å, 2 Ba at 3.11 Å
O ×16 at 0.7943 0.8809 0.0662; neighbours 2 U at 2.14–2.21 Å, 2 Ba at 2.80–3.00 Å
O ×8 at 0.5000 0.5938 0.7152; neighbours 1 U at 2.05 Å, 3 Ba at 2.56–2.71 Å
Volume 187.6 Å³ per formula unit, formation energy -39.14 eV per formula unit

Ba23U8O48
Space group Fm-3m (No. 225), 316 atoms in the conventional cell
Cell: a = 18.138 Å
Ba ×24 at 0.2500 0.7500 0.0000; neighbours 6 O at 2.49 Å
Ba ×32 at 0.8721 0.3721 0.1279; neighbours 12 O at 3.14–3.29 Å
Ba ×4 at 0.0000 0.5000 0.0000; neighbours 6 O at 2.49 Å
Ba ×32 at 0.3926 0.1074 0.6074; neighbours 9 O at 2.79–3.20 Å
U ×8 at 0.7500 0.7500 0.2500; neighbours 6 O at 2.04 Å
U ×24 at 0.2507 0.5000 0.0000; neighbours 6 O at 2.05–2.12 Å
O ×24 at 0.0000 0.8678 0.0000; neighbours 1 U at 2.12 Å, 4 Ba at 2.79 Å
O ×96 at 0.0000 0.7525 0.1129; neighbours 1 U at 2.05 Å, 5 Ba at 2.49–3.25 Å
O ×24 at 0.0000 0.6374 0.0000; neighbours 1 U at 2.05 Å, 5 Ba at 2.49–3.29 Å
O ×48 at 0.1378 0.2500 0.7500; neighbours 1 U at 2.04 Å, 3 Ba at 2.50–3.14 Å
Volume 1491.9 Å³ per formula unit, formation energy -248.27 eV per formula unit

Ba2U2O3
Space group Pm (No. 6), 7 atoms in the conventional cell
Cell: a = 5.899 Å, b = 4.031 Å, c = 8.069 Å, β = 90.05 °
Ba ×1 at 0.9881 0.0000 0.9823; neighbours 2 O at 2.69–2.78 Å
Ba ×1 at 0.9519 0.0000 0.4857; neighbours 4 O at 2.74–2.80 Å
U ×1 at 0.5196 0.5000 0.2306; neighbours 3 O at 2.18 Å
U ×1 at 0.4466 0.5000 0.7165; neighbours 3 O at 2.16–2.20 Å
O ×1 at 0.6582 0.0000 0.2131; neighbours 2 U at 2.18 Å, 2 Ba at 2.69–2.80 Å
O ×1 at 0.6378 0.5000 0.4885; neighbours 2 U at 2.16–2.19 Å, 2 Ba at 2.74 Å
O ×1 at 0.2977 0.0000 0.7233; neighbours 2 U at 2.20 Å, 2 Ba at 2.78–2.80 Å
Volume 191.9 Å³ per formula unit, formation energy -15.06 eV per formula unit

BaU2O7
Space group I4_1/amd (No. 141), 40 atoms in the conventional cell, origin choice 2
Cell: a = 7.106 Å, c = 11.902 Å
Ba ×4 at 0.0000 0.2500 0.8750; neighbours 14 O at 2.86–3.57 Å
U ×8 at 0.5000 0.0000 0.0000; neighbours 6 O at 1.87–2.32 Å
O ×4 at 0.5000 0.2500 0.1250; neighbours 4 U at 2.32 Å
O ×8 at 0.5000 0.7500 0.0980; neighbours 2 U at 2.12 Å, 3 Ba at 3.30–3.57 Å
O ×16 at 0.2369 0.0000 0.0000; neighbours 1 U at 1.87 Å, 2 Ba at 2.86 Å
Volume 150.2 Å³ per formula unit, formation energy -33.98 eV per formula unit